## Mixtures of solids and their lowest-energy products at 0 K (calculated, machine-learned potential)

As2O5 + Pt: no products of lower energy found
MgBr2 + Hg2Br2: no products of lower energy found
Er2S3 + FeS: no products of lower energy found
Pr2S3 + BeS: no products of lower energy found
LiF + Tb: no products of lower energy found
TaI5 + SbI3: no products of lower energy found
PI3 + 3 Ag = P + 3 AgI   -163 ± 13 kJ/mol
CdI2 + Ni: no products of lower energy found
6 CuSe + 2 SnSe2 = Se + CuSe2 + Cu5Sn2Se7   -64 ± 70 kJ/mol
CaS + Al: no products of lower energy found

---

SiSe2 + 2 Cd → Si + 2 CdSe   -1.44 ± 0.19 eV
In2S3 + Er2S3: no products of lower energy found
Hg2F2 + HF: no products of lower energy found
EuN + AcN: no products of lower energy found
Nd2S3 + PbS: no products of lower energy found
USe3 + 6 Li → U + 3 Li2Se   -8.08 ± 0.4 eV
ErN + Li3N: no products of lower energy found
BaF2 + Lu: no products of lower energy found
3 HgBr2 + 2 Pr → 3 Hg + 2 PrBr3   -12.52 ± 0.2 eV
ZrTe2 + PdTe: no products of lower energy found

---

PdSe + Dy2Se3: no products of lower energy found

2 Tl2S + 2 PtS2 ⟶ 3 TlS + TlPt2S3
Formation energies (kcal/mol): Tl2S -20.1; PtS2 -25.6; TlS -12.4; TlPt2S3 -59.1.
ΔE = 3×(-12.4) + 1×(-59.1) − 2×(-20.1) − 2×(-25.6) ≈ -5 ± 6 kcal/mol

Y2Se3 + ThSe2: no products of lower energy found

SbCl5 + LuCl3: no products of lower energy found